## Crystal structures of HI3 (computed, machine-learned potential, ±0.6 kcal/mol)

a) P-1, 138.0 Å³ per formula unit, relative energy 0.0 kcal/mol
   H: 1 I at 1.63 Å
   I: 1 I at 2.70 Å
   I: 1 I at 2.70 Å
   I: 1 H at 1.63 Å

b) P-1, 139.5 Å³ per formula unit, relative energy 0.1 kcal/mol
   H: 1 I at 1.63 Å
   I: 1 I at 2.71 Å
   I: 1 I at 2.71 Å
   I: 1 H at 1.63 Å

---

## Mixtures of solids and their lowest-energy products at 0 K

6 HI + 2 Er = 3 H2 + 2 ErI3
Formation energies (kcal/mol): HI 0; Er 0; H2 0; ErI3 -139.
ΔE = 3×(0) + 2×(-139) − 6×(0) − 2×(0) = -278 ± 17 kcal/mol

RhBr3 + Ho = Rh + HoBr3
Formation energies (kcal/mol): RhBr3 -48; Ho 0; Rh 0; HoBr3 -188.
ΔE = 1×(0) + 1×(-188) − 1×(-48) − 1×(0) = -140 ± 2 kcal/mol

3 PdF2 + 2 Ga = 3 Pd + 2 GaF3
Formation energies (kcal/mol): PdF2 -86; Ga 0; Pd 0; GaF3 -271.
ΔE = 3×(0) + 2×(-271) − 3×(-86) − 2×(0) = -284 ± 5 kcal/mol

2 SbCl5 + 5 Be = 2 Sb + 5 BeCl2
Formation energies (kcal/mol): SbCl5 -112.1; Be 0.0; Sb 0.0; BeCl2 -119.7.
ΔE = 2×(0.0) + 5×(-119.7) − 2×(-112.1) − 5×(0.0) ≈ -374 ± 8 kcal/mol

2 CrBr3 + Ni = 2 CrBr2 + NiBr2
Formation energies (kcal/mol): CrBr3 -92.7; Ni 0.0; CrBr2 -69.3; NiBr2 -49.2.
ΔE = 2×(-69.3) + 1×(-49.2) − 2×(-92.7) − 1×(0.0) ≈ -2 ± 4 kcal/mol

NbCl5 + LiCl: no products of lower energy found

MgI2 + Hg: no products of lower energy found

2 GaI3 + 7 Pd = 2 Pd2Ga + 3 PdI2
Formation energies (kcal/mol): GaI3 -53.7; Pd 0.0; Pd2Ga -51.1; PdI2 -18.4.
ΔE = 2×(-51.1) + 3×(-18.4) − 2×(-53.7) − 7×(0.0) ≈ -50 ± 7 kcal/mol

---

6 HI + 2 Pr ⟶ 3 H2 + 2 PrI3   -12.35 ± 0.7 eV
TbBr3 + AcBr3: no products of lower energy found
WO3 + Tc2O7: no products of lower energy found

---

## Crystal structures of H5IO6 (±7 meV/atom)

1) P2_1/c, 109.6 Å³ per formula unit, relative energy 0 meV/atom
   H: 1 O at 0.98–1.00 Å
   I: 6 O at 1.79–1.90 Å
   O: 0 to 1 H at 0.98–1.00 Å, 1 I at 1.79–1.90 Å

2) P2_1/c, 109.5 Å³ per formula unit, relative energy 4 meV/atom
   H: 1 O at 0.98–1.00 Å
   I: 6 O at 1.80–1.90 Å
   O: 0 to 1 H at 0.98–1.00 Å, 1 I at 1.80–1.90 Å

3) P2_1, 109.3 Å³ per formula unit, relative energy 10 meV/atom
   H: 1 O at 0.98–1.02 Å
   I: 6 O at 1.78–1.90 Å
   O: 0 to 1 H at 0.98–1.02 Å, 1 I at 1.78–1.90 Å

4) P2_1, 117.2 Å³ per formula unit, relative energy 16 meV/atom
   H: 1 O at 0.98–1.01 Å
   I: 6 O at 1.78–1.90 Å
   O: 1 I at 1.78–1.90 Å, 0 to 1 H at 0.98–1.01 Å

---

## Crystal structures of HIO4

A) C2, 70.7 Å³ per formula unit, relative energy 8 meV/atom
   H: 1 O at 1.01 Å
   I: 6 O at 1.76–2.04 Å, 2 I at 3.05 Å
   I: 6 O at 1.83–1.94 Å, 2 I at 3.05 Å
   O: 2 I at 1.94 Å
   O: 2 I at 1.89–2.04 Å
   O: 1 H at 1.01 Å, 1 I at 1.83 Å
   O: 1 I at 1.76 Å

B) P2_1/c, 70.8 Å³ per formula unit, relative energy 0 meV/atom
   H: 1 O at 1.00 Å
   I: 6 O at 1.76–1.98 Å, 2 I at 3.03–3.06 Å
   O: 2 I at 1.92–1.98 Å
   O: 2 I at 1.92–1.98 Å
   O: 1 H at 1.00 Å, 1 I at 1.85 Å
   O: 1 I at 1.76 Å

---

## Relaxed crystal structures (±0.07 eV per atom)

### H5IO6
Space group P2_1/c (No. 14), 48 atoms in the conventional cell
Cell: a = 4.912 Å, b = 18.254 Å, c = 5.692 Å, β = 120.79 °
H ×4 at 0.3404 0.4991 0.6564
H ×4 at 0.8581 0.0589 0.3519
H ×4 at 0.9958 0.2620 0.7779
H ×4 at 0.5964 0.3662 0.1221
H ×4 at 0.4570 0.3104 0.5324
I ×4 at 0.1392 0.3792 0.6699
O ×4 at 0.4356 0.4490 0.6924
O ×4 at 0.8067 0.4192 0.3760
O ×4 at 0.0850 0.4346 0.9217
O ×4 at 0.8698 0.3032 0.6617
O ×4 at 0.4782 0.3313 0.9656
O ×4 at 0.2274 0.3192 0.4446
Volume 109.6 Å³ per formula unit, formation energy -8.75 eV per formula unit

### Rb2FeOF5
Space group Cmcm (No. 63), 36 atoms in the conventional cell
Cell: a = 9.311 Å, b = 8.274 Å, c = 7.847 Å
Rb ×8 at 0.2491 0.2507 0.2500
Fe ×4 at 0.5000 0.5000 0.5000
O ×4 at 0.0000 0.5029 0.2500
F ×8 at 0.0000 0.7699 0.0027
F ×8 at 0.2953 0.5000 0.5000
F ×4 at 0.0000 0.0033 0.2500
Volume 151.1 Å³ per formula unit, formation energy -20.48 eV per formula unit

### Na4MgCo2O6
Space group P1 (No. 1), 13 atoms in the conventional cell
Cell: a = 6.052 Å, b = 6.233 Å, c = 6.349 Å, α = 90.44 °, β = 118.01 °, γ = 118.94 °
Na ×1 at 0.6851 0.4003 0.4999
Na ×1 at 0.2489 0.5448 0.4630
Na ×1 at 0.8835 0.0337 0.4556
Na ×1 at 0.1855 0.0499 0.9876
Mg ×1 at 0.5634 0.0858 0.8397
Co ×1 at 0.7158 0.5247 0.0667
Co ×1 at 0.1867 0.5591 0.9535
O ×1 at 0.4390 0.3304 0.7206
O ×1 at 0.7170 0.2452 0.1884
O ×1 at 0.0960 0.7190 0.1379
O ×1 at 0.2094 0.7456 0.7386
O ×1 at 0.8973 0.2056 0.7978
O ×1 at 0.5444 0.6028 0.2103
Volume 176.3 Å³ per formula unit, formation energy -21.13 eV per formula unit

### LiCoBO3
Space group P-6 (No. 174), 18 atoms in the conventional cell
Cell: a = 8.099 Å, c = 3.064 Å
Li ×3 at 0.3573 0.9802 0.0000
Co ×3 at 0.9782 0.6837 0.5000
B ×1 at 0.6667 0.3333 0.5000
B ×1 at 0.0000 0.0000 0.0000
B ×1 at 0.3333 0.6667 0.5000
O ×3 at 0.9119 0.8036 0.0000
O ×3 at 0.5921 0.4527 0.5000
O ×3 at 0.2481 0.7774 0.5000
Volume 58.0 Å³ per formula unit, formation energy -12.93 eV per formula unit

### CaMg149
Space group P-6m2 (No. 187), 150 atoms in the conventional cell
Cell: a = 15.920 Å, c = 15.585 Å
Ca ×1 at 0.3333 0.6667 0.0000
Mg ×3 at 0.9334 0.8668 0.0000
Mg ×3 at 0.7347 0.8673 0.0000
Mg ×6 at 0.3358 0.8733 0.0000
Mg ×6 at 0.3336 0.0678 0.0000
Mg ×3 at 0.5348 0.0697 0.0000
Mg ×3 at 0.5338 0.2669 0.0000
Mg ×6 at 0.5977 0.7988 0.1652
Mg ×2 at 0.0000 0.0000 0.1666
Mg ×12 at 0.7994 0.7997 0.1666
Mg ×6 at 0.4001 0.2000 0.1673
Mg ×6 at 0.6004 0.2008 0.1673
Mg ×12 at 0.6014 0.0022 0.1677
Mg ×6 at 0.4019 0.8038 0.1710
Mg ×6 at 0.7334 0.8667 0.3331
Mg ×6 at 0.9334 0.8668 0.3331
Mg ×12 at 0.7338 0.6669 0.3338
Mg ×6 at 0.5333 0.2667 0.3337
Mg ×6 at 0.5335 0.0669 0.3339
Mg ×12 at 0.1328 0.6670 0.3341
Mg ×2 at 0.3333 0.6667 0.3343
Mg ×3 at 0.4001 0.8002 0.5000
Mg ×3 at 0.1998 0.8002 0.5000
Mg ×6 at 0.8003 0.8004 0.5000
Mg ×1 at 0.0000 0.0000 0.5000
Mg ×6 at 0.6003 0.0003 0.5000
Mg ×3 at 0.3999 0.2000 0.5000
Mg ×3 at 0.6001 0.2002 0.5000
Volume 3420.9 Å³ per formula unit, formation energy 0.16 eV per formula unit

### Li5V3P8O29
Space group P1 (No. 1), 90 atoms in the conventional cell
Cell: a = 9.572 Å, b = 9.591 Å, c = 14.042 Å, α = 88.17 °, β = 87.35 °, γ = 60.27 °
Li: neighbours 3 to 5 O at 1.79–2.40 Å
V: neighbours 6 O at 1.72–2.04 Å
P: neighbours 4 O at 1.46–1.64 Å
O: neighbours 1 to 2 P at 1.46–1.64 Å, 0 to 2 Li at 1.79–2.40 Å, 0 to 1 V at 1.72–2.04 Å
Volume 559.1 Å³ per formula unit, formation energy -111.35 eV per formula unit

### BaSrCu3ErO7
Space group Pmm2 (No. 25), 13 atoms in the conventional cell
Cell: a = 3.743 Å, b = 3.844 Å, c = 11.467 Å
Ba ×1 at 0.5000 0.5000 0.1818
Sr ×1 at 0.5000 0.5000 0.8157
Er ×1 at 0.5000 0.5000 0.5033
Cu ×1 at 0.0000 0.0000 0.3576
Cu ×1 at 0.0000 0.0000 0.6490
Cu ×1 at 0.0000 0.0000 0.9955
O ×1 at 0.0000 0.0000 0.1566
O ×1 at 0.0000 0.0000 0.8354
O ×1 at 0.5000 0.0000 0.3823
O ×1 at 0.5000 0.0000 0.6248
O ×1 at 0.0000 0.5000 0.3807
O ×1 at 0.0000 0.5000 0.6278
O ×1 at 0.0000 0.5000 0.9893
Volume 165.0 Å³ per formula unit, formation energy -27.46 eV per formula unit

### TmPaOs2
Space group Fm-3m (No. 225), 16 atoms in the conventional cell
Cell: a = 6.791 Å
Tm ×4 at 0.5000 0.5000 0.5000
Pa ×4 at 0.0000 0.0000 0.0000
Os ×8 at 0.2500 0.7500 0.2500
Volume 78.3 Å³ per formula unit, formation energy -1.10 eV per formula unit

---

## Crystal structures of HIO3 (±7 meV/atom)

a) Pbca, 63.5 Å³ per formula unit, energy above the lowest 5 meV/atom; a = 5.612 Å, b = 6.041 Å, c = 14.984 Å
   H (0.635, 0.834, 0.000): 1 O at 1.00 Å
   I (0.507, 0.667, 0.655): 3 O at 1.79–1.87 Å
   O (0.250, 0.981, 0.293): 1 I at 1.81 Å
   O (0.660, 0.731, 0.052): 1 H at 1.00 Å, 1 I at 1.87 Å
   O (0.349, 0.445, 0.602): 1 I at 1.79 Å
b) P2_12_12_1, 61.2 Å³ per formula unit, energy above the lowest 0 meV/atom; a = 5.493 Å, b = 5.837 Å, c = 7.636 Å
   H (0.761, 0.176, 0.134): 1 O at 0.99 Å
   I (0.793, 0.585, 0.159): 3 O at 1.78–1.90 Å
   O (0.431, 0.525, 0.758): 1 I at 1.81 Å
   O (0.836, 0.698, 0.582): 1 H at 0.99 Å, 1 I at 1.90 Å
   O (0.598, 0.340, 0.447): 1 I at 1.78 Å

---

## Mixtures of solids and their lowest-energy products at 0 K

InI3 + TlI: no products of lower energy found
KBr + Hf: no products of lower energy found
ThF4 + W: no products of lower energy found
LuCl3 + PbCl2: no products of lower energy found
PdS + Bi2S3: no products of lower energy found
MgS + Co2S3: no products of lower energy found
YCl3 + Cr: no products of lower energy found
3 NiBr2 + 2 Nd -> 3 Ni + 2 NdBr3   -11.05 ± 0.2 eV
Gd2Te3 + IrTe2: no products of lower energy found
IrI3 + GaI3: no products of lower energy found

---

## Numbers of I neighbours of In, 77 sites with I alone

| neighbours | share |
| --- | --- |
| 4 | 21% |
| 5 | 3% |
| 6 | 60% |
| 8 | 13% |
| 10 | 3% |
| other | 1% |

---

## Mixtures of solids and their lowest-energy products at 0 K

InI3 + CoI2: no products of lower energy found
MgCl2 + TcCl4: no products of lower energy found